# Relaxed crystal structures (computed, machine-learned potential, ±0.07 eV/atom)

Zr2TlC
Space group P6_3/mmc (No. 194), 8 atoms in the conventional cell
Cell: a = 3.354 Å, c = 14.815 Å
Zr ×4 at 0.3333 0.6667 0.5832; neighbours 3 C at 2.30 Å, 9 Zr at 3.13–3.35 Å, 3 Tl at 3.14 Å
Tl ×2 at 0.3333 0.6667 0.2500; neighbours 6 Zr at 3.14 Å, 6 Tl at 3.35 Å
C ×2 at 0.0000 0.0000 0.0000; neighbours 6 Zr at 2.30 Å
Volume 72.2 Å³ per formula unit, formation energy -0.817 eV/atom
Same arrangement of atoms: V2AlC

Tm4C7
Space group P2_1/c (No. 14), 22 atoms in the conventional cell
Cell: a = 3.607 Å, b = 13.542 Å, c = 6.312 Å, β = 104.89 °
Tm ×4 at 0.0584 0.6604 0.1635; neighbours 9 C at 2.39–2.76 Å, 11 Tm at 3.43–4.68 Å
Tm ×4 at 0.3687 0.9449 0.2402; neighbours 7 C at 2.44–2.93 Å, 12 Tm at 3.43–4.68 Å
C ×4 at 0.2633 0.1033 0.0467; neighbours 1 C at 1.33 Å, 5 Tm at 2.45–2.76 Å
C ×4 at 0.4662 0.7852 0.4250; neighbours 1 C at 1.32 Å, 4 Tm at 2.39–2.55 Å
C ×4 at 0.3748 0.1969 0.0423; neighbours 2 C at 1.32 Å, 4 Tm at 2.43–2.93 Å
C ×2 at 0.0000 0.5000 0.0000; neighbours 6 Tm at 2.39–2.55 Å
Volume 149.0 Å³ per formula unit, formation energy -0.441 eV/atom

TmC2
Space group I4/mmm (No. 139), 6 atoms in the conventional cell
Cell: a = 3.580 Å, c = 6.080 Å
Tm ×2 at 0.5000 0.5000 0.5000; neighbours 10 C at 2.39–2.61 Å, 12 Tm at 3.58–3.96 Å
C ×4 at 0.0000 0.0000 0.6067; neighbours 1 C at 1.30 Å, 5 Tm at 2.39–2.61 Å
Volume 39.0 Å³ per formula unit, formation energy -0.349 eV/atom
Same arrangement of atoms: PuC2, DyC2, NdC2, GdC2

Tm3C4
Space group P4/mnc (No. 128), 70 atoms in the conventional cell
Cell: a = 7.907 Å, c = 15.690 Å
Tm ×2 at 0.5000 0.5000 0.5000; neighbours 6 C at 2.48–2.55 Å, 12 Tm at 3.34–3.56 Å
Tm ×4 at 0.5000 0.5000 0.1877; neighbours 10 C at 2.30–3.17 Å, 12 Tm at 3.55–3.86 Å
Tm ×8 at 0.7000 0.9037 0.5000; neighbours 7 C at 2.43–2.69 Å, 12 Tm at 3.40–3.86 Å
Tm ×16 at 0.7887 0.6004 0.3534; neighbours 8 C at 2.30–3.25 Å, 11 Tm at 3.34–4.60 Å
C ×4 at 0.5000 0.5000 0.9587; neighbours 1 C at 1.30 Å, 5 Tm at 2.30–2.57 Å
C ×4 at 0.5000 0.5000 0.3422; neighbours 6 Tm at 2.42–2.48 Å
C ×8 at 0.6054 0.1958 0.5000; neighbours 6 Tm at 2.30–2.55 Å
C ×16 at 0.6937 0.9034 0.3284; neighbours 1 C at 1.34 Å, 6 Tm at 2.53–3.25 Å
C ×8 at 0.6493 0.8507 0.2500; neighbours 2 C at 1.34 Å, 6 Tm at 2.60–3.17 Å
Volume 98.1 Å³ per formula unit, formation energy -0.498 eV/atom

Tm15C19
Space group P4/mnc (No. 128), 68 atoms in the conventional cell
Cell: a = 7.961 Å, c = 15.198 Å
Tm ×8 at 0.7038 0.9072 0.5000; neighbours 6 C at 2.45–2.59 Å, 12 Tm at 3.41–3.63 Å
Tm ×16 at 0.7849 0.5984 0.6496; neighbours 8 C at 2.28–3.14 Å, 12 Tm at 3.31–4.67 Å
Tm ×4 at 0.0000 0.0000 0.3307; neighbours 10 C at 2.53–3.27 Å, 12 Tm at 3.57–3.65 Å
Tm ×2 at 0.5000 0.5000 0.5000; neighbours 6 C at 2.49–2.54 Å, 12 Tm at 3.31–3.63 Å
C ×8 at 0.6021 0.1977 0.5000; neighbours 6 Tm at 2.28–2.57 Å
C ×16 at 0.6969 0.9052 0.6705; neighbours 1 C at 1.34 Å, 6 Tm at 2.53–3.14 Å
C ×8 at 0.6501 0.8499 0.7500; neighbours 2 C at 1.34 Å, 6 Tm at 2.55–3.27 Å
C ×4 at 0.5000 0.5000 0.6639; neighbours 6 Tm at 2.41–2.54 Å
C ×2 at 0.5000 0.5000 0.0000; neighbours 6 Tm at 2.47–2.57 Å
Volume 481.6 Å³ per formula unit, formation energy -0.505 eV/atom
Same arrangement of atoms: Lu15C19, Ho15C19

UC
Space group Fm-3m (No. 225), 8 atoms in the conventional cell
Cell: a = 4.949 Å
U ×4 at 0.5000 0.0000 0.5000; neighbours 6 C at 2.47 Å, 12 U at 3.50 Å
C ×4 at 0.0000 0.5000 0.0000; neighbours 6 U at 2.47 Å
Volume 30.3 Å³ per formula unit, formation energy -0.423 eV/atom
Same arrangement of atoms: VH, PuBi, ZrP, ZrC

U3C
Space group Pm-3m (No. 221), 4 atoms in the conventional cell
Cell: a = 4.044 Å
U ×3 at 0.5000 0.0000 0.0000; neighbours 14 U at 2.86–4.04 Å, 4 C at 2.86 Å
C ×1 at 0.5000 0.5000 0.5000; neighbours 12 U at 2.86 Å
Volume 66.1 Å³ per formula unit, formation energy 0.449 eV/atom
Same arrangement of atoms: LiCe3, LuTh3, Th3Au, Tm3In

U2C3
Space group I-43d (No. 220), 40 atoms in the conventional cell
Cell: a = 8.036 Å
U ×16 at 0.0480 0.5480 0.9520; neighbours 9 C at 2.43–2.77 Å, 14 U at 3.34–4.85 Å
C ×24 at 0.7500 0.2854 0.5000; neighbours 1 C at 1.44 Å, 6 U at 2.43–2.77 Å
Volume 64.9 Å³ per formula unit, formation energy -0.345 eV/atom
Same arrangement of atoms: Th2C3

* * *

### UC2
Space group Fm-3m (No. 225), 12 atoms in the conventional cell
Cell: a = 5.375 Å
U ×4 at 0.5000 0.5000 0.0000
C ×8 at 0.7500 0.7500 0.7500
Volume 38.8 Å³ per formula unit, formation energy 0.523 eV/atom

### UC2
Space group I4/mmm (No. 139), 6 atoms in the conventional cell
Cell: a = 3.519 Å, c = 5.999 Å
U ×2 at 0.0000 0.0000 0.0000
C ×4 at 0.5000 0.5000 0.1135
Volume 37.1 Å³ per formula unit, formation energy -0.277 eV/atom

### UVC2
Space group Pnma (No. 62), 16 atoms in the conventional cell
Cell: a = 5.523 Å, b = 3.215 Å, c = 10.704 Å
U ×4 at 0.5828 0.2500 0.3582
V ×4 at 0.5817 0.7500 0.1007
C ×4 at 0.2363 0.2500 0.4912
C ×4 at 0.6638 0.2500 0.7460
Volume 47.5 Å³ per formula unit, formation energy -0.542 eV/atom